Crystal structure (computed, ±0.7 kcal/mol per atom)

### BaEuGe4O12
Space group P1 (No. 1), 18 atoms in the conventional cell
Cell: a = 5.568 Å, b = 5.620 Å, c = 7.619 Å, α = 90.94 °, β = 94.11 °, γ = 112.27 °
Ba ×1 at 0.2999 0.3740 0.0129; neighbours 11 O at 2.51–3.48 Å
Eu ×1 at 0.1106 0.1842 0.4952; neighbours 10 O at 2.18–3.22 Å
Ge ×1 at 0.5947 0.9740 0.7872; neighbours 4 O at 1.74–1.80 Å, 1 Ge at 2.78 Å
Ge ×1 at 0.5504 0.9835 0.2483; neighbours 6 O at 1.79–1.98 Å
Ge ×1 at 0.7829 0.5034 0.7508; neighbours 6 O at 1.80–1.99 Å, 1 Ge at 2.78 Å
Ge ×1 at 0.9348 0.6029 0.2134; neighbours 4 O at 1.73–1.79 Å
O ×1 at 0.0709 0.7693 0.6602; neighbours 1 O at 1.55 Å, 1 Ge at 1.91 Å, 1 Eu at 2.61 Å
O ×1 at 0.2677 0.6802 0.2688; neighbours 2 Ge at 1.75–1.85 Å, 1 Ba at 2.64 Å, 1 Eu at 3.17 Å
O ×1 at 0.8648 0.2719 0.2376; neighbours 2 Ge at 1.77–1.89 Å, 1 Eu at 2.48 Å, 1 Ba at 2.95 Å
O ×1 at 0.9138 0.2213 0.7851; neighbours 2 Ge at 1.79–1.99 Å, 1 Ba at 2.53 Å, 1 Eu at 2.57 Å
O ×1 at 0.4671 0.2113 0.7213; neighbours 2 Ge at 1.80–1.89 Å, 1 Eu at 2.49 Å, 1 Ba at 2.74 Å
O ×1 at 0.3726 0.1810 0.2963; neighbours 1 Ge at 1.79 Å, 1 Eu at 2.18 Å, 1 Ba at 2.51 Å
O ×1 at 0.8026 0.8150 0.2876; neighbours 2 Ge at 1.73–1.98 Å, 1 Eu at 2.56 Å, 1 Ba at 3.48 Å
O ×1 at 0.5483 0.6604 0.7204; neighbours 2 Ge at 1.74–1.84 Å, 1 Ba at 2.89 Å, 1 Eu at 3.22 Å
O ×1 at 0.6425 0.0011 0.4963; neighbours 1 Ge at 1.91 Å, 1 Eu at 2.41 Å
O ×1 at 0.4895 0.9343 0.0036; neighbours 2 Ge at 1.78–1.87 Å, 2 Ba at 2.92–3.03 Å
O ×1 at 0.9286 0.5312 0.5339; neighbours 1 O at 1.55 Å, 1 Ge at 1.88 Å, 1 Eu at 2.54 Å
O ×1 at 0.8583 0.6012 0.9809; neighbours 2 Ge at 1.79 Å, 2 Ba at 2.91–3.17 Å
Volume 219.8 Å³ per formula unit, formation energy -822 kcal/mol

* * *

Crystal structure (±0.03 eV per atom)

### Na4SnO3
Space group Cc (No. 9), 32 atoms in the conventional cell
Cell: a = 5.779 Å, b = 16.566 Å, c = 5.847 Å, β = 110.04 °
Na ×4 at 0.9898 0.4667 0.7472; neighbours 5 O at 2.36–2.71 Å
Na ×4 at 0.0063 0.0432 0.7811; neighbours 5 O at 2.35–2.57 Å
Na ×4 at 0.9568 0.3590 0.3076; neighbours 3 O at 2.23–2.26 Å
Na ×4 at 0.0094 0.2536 0.7499; neighbours 2 O at 2.25 Å
Sn ×4 at 0.0111 0.1430 0.2507; neighbours 3 O at 2.01 Å
O ×4 at 0.2099 0.1615 0.0295; neighbours 1 Sn at 2.03 Å, 5 Na at 2.25–2.71 Å
O ×4 at 0.2440 0.0664 0.4872; neighbours 1 Sn at 2.01 Å, 5 Na at 2.23–2.57 Å
O ×4 at 0.7667 0.0630 0.0393; neighbours 1 Sn at 2.02 Å, 5 Na at 2.25–2.48 Å
Volume 131.5 Å³ per formula unit, formation energy -12.83 eV per formula unit